## Median bond lengths in relaxed crystals (calculated, machine-learned potential)

bond,neighbours,"average length, median (Å)","average length, middle 80% (Å)",crystals,example
Cr–Se,4,2.41,2.37–2.49,12,SrCu3CrSe4
Cr–Se,6,2.53,2.50–2.58,117,CuAlCr4Se8